Relaxed crystal structures (calculated, machine-learned potential, ±0.05 eV/atom)

### CuNd2Te2O
Space group P1 (No. 1), 6 atoms in the conventional cell
Cell: a = 4.364 Å, b = 4.412 Å, c = 8.504 Å, α = 104.79 °, β = 90.14 °, γ = 90.00 °
Nd ×1 at 0.9990 0.4345 0.2910
Nd ×1 at 0.0021 0.6876 0.7916
Cu ×1 at 0.4974 0.2952 0.0070
Te ×1 at 0.5020 0.1456 0.7062
Te ×1 at 0.4982 0.8757 0.1712
O ×1 at 0.0012 0.5613 0.5331
Volume 158.3 Å³ per formula unit, formation energy -1.612 eV/atom

### CuNdW2O8
Space group P-1 (No. 2), 12 atoms in the conventional cell
Cell: a = 4.974 Å, b = 6.088 Å, c = 6.125 Å, α = 109.78 °, β = 92.16 °, γ = 111.59 °
Nd ×1 at 0.0000 0.5000 0.0000
Cu ×1 at 0.5000 0.5000 0.5000
W ×2 at 0.7537 0.0196 0.3318
O ×2 at 0.5049 0.7734 0.0728
O ×2 at 0.9843 0.2400 0.2212
O ×2 at 0.4631 0.7983 0.5181
O ×2 at 0.0275 0.1878 0.6642
Volume 159.5 Å³ per formula unit, formation energy -2.408 eV/atom

### NdCu4P2
Space group Pnnm (No. 58), 42 atoms in the conventional cell
Cell: a = 10.902 Å, b = 14.593 Å, c = 3.861 Å
Nd ×4 at 0.8769 0.2265 0.0000
Nd ×2 at 0.0000 0.5000 0.0000
Cu ×4 at 0.5677 0.4358 0.5000
Cu ×4 at 0.0994 0.9472 0.5000
Cu ×4 at 0.7652 0.5345 0.5000
Cu ×4 at 0.9242 0.6679 0.5000
Cu ×4 at 0.3273 0.7143 0.5000
Cu ×4 at 0.7417 0.4110 0.0000
P ×4 at 0.3675 0.1147 0.0000
P ×4 at 0.2074 0.3712 0.0000
P ×4 at 0.5571 0.3335 0.0000
Volume 102.4 Å³ per formula unit, formation energy -0.630 eV/atom